Crystal structures (calculated, ±0.03 eV per atom)

### TbNbO4
Space group P2_1/c (No. 14), 24 atoms in the conventional cell
Cell: a = 7.434 Å, b = 5.300 Å, c = 7.605 Å, β = 97.90 °
Tb ×4 at 0.6453 0.2746 0.8907
Nb ×4 at 0.8375 0.7743 0.6738
O ×4 at 0.9328 0.0963 0.8104
O ×4 at 0.8346 0.6274 0.9351
O ×4 at 0.6700 0.5073 0.6214
O ×4 at 0.6110 0.9953 0.6662
Volume 74.2 Å³ per formula unit, formation energy -20.37 eV per formula unit

### TbNbO4
Space group I4_1/amd (No. 141), 24 atoms in the conventional cell, origin choice 2
Cell: a = 7.271 Å, c = 6.650 Å
Tb ×4 at 0.5000 0.2500 0.6250
Nb ×4 at 0.5000 0.2500 0.1250
O ×16 at 0.1906 0.7500 0.4431
Volume 87.9 Å³ per formula unit, formation energy -19.81 eV per formula unit
Same arrangement of atoms: HfSiO4, ThSiO4, PrVO4, ErVO4

### Tb3NbO7
Space group Pnma (No. 62), 44 atoms in the conventional cell
Cell: a = 7.412 Å, b = 10.574 Å, c = 7.423 Å
Tb ×4 at 0.5124 0.7500 0.2898
Tb ×8 at 0.7486 0.4770 0.4587
Nb ×4 at 0.4966 0.2500 0.2468
O ×8 at 0.5384 0.8749 0.5468
O ×8 at 0.5437 0.3883 0.0880
O ×4 at 0.7485 0.7500 0.8388
O ×8 at 0.7569 0.8825 0.2285
Volume 145.4 Å³ per formula unit, formation energy -39.92 eV per formula unit

---

Crystal structures (±4 kJ/mol per atom)

### Nb2Te3O11
Space group P2_12_12 (No. 18), 32 atoms in the conventional cell
Cell: a = 7.718 Å, b = 15.666 Å, c = 3.996 Å
Nb ×4 at 0.1283 0.6022 0.2443; neighbours 6 O at 1.79–2.22 Å
Te ×2 at 0.0000 0.0000 0.3629; neighbours 4 O at 1.87–2.09 Å
Te ×4 at 0.1889 0.7966 0.6393; neighbours 3 O at 1.86–1.88 Å
O ×4 at 0.1386 0.8854 0.3371; neighbours 2 Te at 1.88–2.09 Å
O ×4 at 0.9183 0.6738 0.2834; neighbours 1 Te at 1.86 Å, 1 Nb at 1.98 Å
O ×4 at 0.3559 0.5443 0.3026; neighbours 1 Te at 1.87 Å, 1 Nb at 1.99 Å
O ×4 at 0.3516 0.1068 0.2021; neighbours 2 Nb at 1.79–2.22 Å
O ×4 at 0.2468 0.2183 0.6915; neighbours 1 Te at 1.87 Å, 1 Nb at 2.07 Å
O ×2 at 0.5000 0.0000 0.6961; neighbours 2 Nb at 1.90 Å
Volume 241.6 Å³ per formula unit, formation energy -2895 kJ/mol

---

### Nb2TeO8
Space group C2/c (No. 15), 44 atoms in the conventional cell
Cell: a = 18.872 Å, b = 5.806 Å, c = 5.139 Å, β = 91.59 °
Nb ×8 at 0.1403 0.8255 0.2277; neighbours 6 O at 1.69–2.55 Å
Te ×4 at 0.5000 0.8439 0.2500; neighbours 6 O at 1.83–2.02 Å
O ×8 at 0.0608 0.8619 0.9090; neighbours 1 Te at 1.83 Å, 2 Nb at 2.20–2.55 Å
O ×8 at 0.0533 0.6049 0.4261; neighbours 2 Te at 1.99–2.02 Å, 1 Nb at 2.34 Å
O ×8 at 0.1736 0.9014 0.5640; neighbours 2 Nb at 1.88–1.91 Å
O ×8 at 0.1894 0.3956 0.6170; neighbours 1 Nb at 1.69 Å
Volume 140.7 Å³ per formula unit, formation energy -2104 kJ/mol

---

### TlNbTeO6
Space group Ima2 (No. 46), 36 atoms in the conventional cell
Cell: a = 7.163 Å, b = 10.132 Å, c = 7.420 Å
Nb ×4 at 0.7500 0.7380 0.7729; neighbours 6 O at 1.80–2.18 Å
Tl ×4 at 0.2500 0.6273 0.0719; neighbours 3 O at 2.82–3.11 Å
Te ×4 at 0.0000 0.0000 0.9961; neighbours 6 O at 1.88–1.93 Å
O ×4 at 0.2500 0.9286 0.9912; neighbours 2 Te at 1.93 Å, 1 Tl at 3.11 Å
O ×4 at 0.2500 0.3204 0.0020; neighbours 2 Nb at 1.80–2.18 Å
O ×8 at 0.0540 0.1232 0.1787; neighbours 1 Te at 1.88 Å, 1 Nb at 1.95 Å
O ×8 at 0.4449 0.1232 0.8122; neighbours 1 Te at 1.89 Å, 1 Nb at 2.00 Å, 1 Tl at 2.82 Å
Volume 134.6 Å³ per formula unit, formation energy -1549 kJ/mol

---

### YNbTe2O8
Space group P2_1/c (No. 14), 48 atoms in the conventional cell
Cell: a = 5.472 Å, b = 21.701 Å, c = 7.627 Å, β = 133.67 °
Y ×4 at 0.0009 0.0003 0.2525; neighbours 8 O at 2.30–2.43 Å
Nb ×4 at 0.0006 0.2511 0.2615; neighbours 6 O at 1.81–2.16 Å
Te ×4 at 0.6168 0.1071 0.8103; neighbours 3 O at 1.87–1.89 Å
Te ×4 at 0.6462 0.1313 0.3273; neighbours 3 O at 1.85–1.91 Å
O ×4 at 0.4878 0.0582 0.5537; neighbours 1 Te at 1.88 Å, 2 Y at 2.35–2.43 Å
O ×4 at 0.4845 0.0567 0.9317; neighbours 1 Te at 1.87 Å, 2 Y at 2.32–2.43 Å
O ×4 at 0.0361 0.0653 0.0178; neighbours 1 Te at 1.89 Å, 2 Y at 2.39 Å
O ×4 at 0.8532 0.0548 0.4263; neighbours 1 Te at 1.85 Å, 2 Y at 2.30–2.32 Å
O ×4 at 0.9117 0.1602 0.2671; neighbours 1 Te at 1.91 Å, 1 Nb at 2.04 Å
O ×4 at 0.9447 0.1603 0.6518; neighbours 1 Te at 1.90 Å, 1 Nb at 2.03 Å
O ×4 at 0.9576 0.2280 0.9744; neighbours 2 Nb at 1.85–2.10 Å
O ×4 at 0.4560 0.2532 0.9711; neighbours 2 Nb at 1.81–2.16 Å
Volume 163.8 Å³ per formula unit, formation energy -2698 kJ/mol

---

### Zn2Nb2TeO8
Space group P1 (No. 1), 26 atoms in the conventional cell
Cell: a = 5.245 Å, b = 5.888 Å, c = 11.152 Å, α = 97.88 °, β = 95.15 °, γ = 90.03 °
Nb ×1 at 0.2806 0.9771 0.7375; neighbours 6 O at 1.87–2.16 Å
Nb ×1 at 0.1925 0.3382 0.2577; neighbours 6 O at 1.76–2.38 Å
Nb ×1 at 0.7024 0.0228 0.2690; neighbours 6 O at 1.87–2.22 Å
Nb ×1 at 0.7862 0.6726 0.7198; neighbours 6 O at 1.93–2.04 Å
Zn ×1 at 0.2235 0.8896 0.4400; neighbours 4 O at 1.92–2.23 Å
Zn ×1 at 0.2626 0.4105 0.5408; neighbours 4 O at 1.98–2.05 Å
Zn ×1 at 0.7606 0.1181 0.5438; neighbours 5 O at 1.98–2.30 Å
Zn ×1 at 0.7081 0.5703 0.4255; neighbours 4 O at 1.91–2.19 Å
Te ×1 at 0.4550 0.7461 0.0150; neighbours 2 O at 2.07–2.27 Å
Te ×1 at 0.7283 0.3500 0.9657; neighbours 2 O at 1.91–1.96 Å
O ×1 at 0.9867 0.9435 0.8173; neighbours 2 Nb at 1.87–2.04 Å
O ×1 at 0.5034 0.2417 0.1817; neighbours 2 Nb at 1.95 Å
O ×1 at 0.0080 0.0431 0.1947; neighbours 2 Nb at 1.88–2.00 Å
O ×1 at 0.4787 0.7294 0.8119; neighbours 2 Nb at 1.99–2.02 Å, 1 Te at 2.27 Å
O ×1 at 0.4517 0.2130 0.8475; neighbours 1 Nb at 1.89 Å, 1 Te at 1.96 Å
O ×1 at 0.0307 0.4960 0.1521; neighbours 1 Nb at 1.76 Å
O ×1 at 0.5375 0.7489 0.2001; neighbours 1 Nb at 1.87 Å, 1 Te at 2.07 Å
O ×1 at 0.8878 0.4669 0.8392; neighbours 1 Te at 1.91 Å, 1 Nb at 1.96 Å
O ×1 at 0.5872 0.8989 0.6313; neighbours 1 Zn at 1.99 Å, 2 Nb at 2.00–2.10 Å
O ×1 at 0.9195 0.3130 0.3808; neighbours 1 Zn at 1.91 Å, 2 Nb at 2.09–2.22 Å
O ×1 at 0.6475 0.4351 0.5941; neighbours 1 Nb at 1.93 Å, 3 Zn at 1.98–2.19 Å
O ×1 at 0.8526 0.8653 0.4097; neighbours 3 Zn at 1.93–2.05 Å, 1 Nb at 2.03 Å
O ×1 at 0.3351 0.5756 0.3976; neighbours 3 Zn at 1.95–2.04 Å, 1 Nb at 2.04 Å
O ×1 at 0.1449 0.1336 0.6038; neighbours 1 Nb at 1.94 Å, 3 Zn at 1.98–2.23 Å
O ×1 at 0.0942 0.6787 0.6314; neighbours 2 Nb at 1.97–2.16 Å, 1 Zn at 2.01 Å
O ×1 at 0.4347 0.1218 0.3919; neighbours 2 Zn at 1.92–2.30 Å, 2 Nb at 2.08–2.38 Å
Volume 169.9 Å³ per formula unit, formation energy -2688 kJ/mol

---

### ThNb4O12
Space group Cm (No. 8), 102 atoms in the conventional cell
Cell: a = 17.342 Å, b = 15.769 Å, c = 5.476 Å, β = 108.40 °
Th ×2 at 0.0039 0.0000 0.0112; neighbours 12 O at 2.38–3.12 Å
Th ×2 at 0.8322 0.0000 0.3127; neighbours 12 O at 2.34–3.18 Å
Th ×2 at 0.1760 0.0000 0.6720; neighbours 12 O at 2.36–3.17 Å
Nb ×4 at 0.8257 0.8643 0.8231; neighbours 6 O at 1.84–2.21 Å
Nb ×4 at 0.6569 0.1218 0.1450; neighbours 6 O at 1.79–2.21 Å
Nb ×4 at 0.5043 0.8803 0.4784; neighbours 6 O at 1.87–2.07 Å
Nb ×4 at 0.4984 0.3591 0.4964; neighbours 6 O at 1.80–2.25 Å
Nb ×4 at 0.3444 0.1240 0.8214; neighbours 6 O at 1.78–2.24 Å
Nb ×4 at 0.1738 0.8639 0.1711; neighbours 6 O at 1.84–2.21 Å
O ×2 at 0.9887 0.0000 0.4277; neighbours 2 Nb at 2.25 Å, 4 Th at 2.38–3.12 Å
O ×2 at 0.8522 0.0000 0.9105; neighbours 2 Nb at 2.21 Å, 3 Th at 2.34–3.18 Å
O ×4 at 0.7689 0.1118 0.4793; neighbours 2 Nb at 1.87–2.21 Å, 1 Th at 2.40 Å
O ×4 at 0.7467 0.8907 0.9832; neighbours 2 Nb at 1.89–2.03 Å, 1 Th at 2.60 Å
O ×2 at 0.6757 0.0000 0.1970; neighbours 2 Nb at 1.95 Å, 1 Th at 2.59 Å
O ×4 at 0.6722 0.2479 0.1395; neighbours 2 Nb at 1.84–2.01 Å
O ×4 at 0.5697 0.3751 0.2917; neighbours 2 Nb at 1.93–2.12 Å, 2 Th at 2.54–3.03 Å
O ×4 at 0.5994 0.8665 0.3925; neighbours 2 Nb at 1.87–1.93 Å
O ×4 at 0.5869 0.4048 0.8186; neighbours 2 Nb at 2.07–2.14 Å, 2 Th at 2.46–2.53 Å
O ×4 at 0.5708 0.1155 0.8612; neighbours 2 Nb at 1.79–2.05 Å
O ×2 at 0.5031 0.0000 0.4841; neighbours 2 Nb at 1.89 Å
O ×4 at 0.5048 0.2466 0.5526; neighbours 2 Nb at 1.80–2.04 Å
O ×4 at 0.4268 0.1289 0.1465; neighbours 2 Nb at 1.89 Å
O ×4 at 0.4052 0.3705 0.1992; neighbours 2 Nb at 1.91–2.09 Å, 2 Th at 2.58–3.04 Å
O ×4 at 0.4073 0.8766 0.6207; neighbours 2 Nb at 1.78–2.07 Å
O ×4 at 0.4267 0.3959 0.7102; neighbours 2 Nb at 2.04–2.09 Å, 2 Th at 2.41–2.80 Å
O ×4 at 0.3254 0.7521 0.8212; neighbours 2 Nb at 1.84–1.98 Å
O ×2 at 0.3234 0.0000 0.8017; neighbours 2 Nb at 1.99 Å, 1 Th at 2.43 Å
O ×4 at 0.2345 0.1222 0.5228; neighbours 2 Nb at 1.89–2.08 Å, 1 Th at 2.44 Å
O ×4 at 0.2473 0.8954 0.0051; neighbours 2 Nb at 1.85–2.24 Å, 1 Th at 2.48 Å
O ×2 at 0.1526 0.0000 0.2235; neighbours 2 Nb at 2.21 Å, 3 Th at 2.36–3.17 Å
Volume 236.8 Å³ per formula unit, formation energy -5025 kJ/mol

---

### ThNb4O12
Space group Pmm2 (No. 25), 17 atoms in the conventional cell
Cell: a = 5.497 Å, b = 7.727 Å, c = 5.543 Å
Th ×1 at 0.0000 0.0000 0.7689; neighbours 12 O at 2.25–3.29 Å
Nb ×2 at 0.0000 0.7445 0.2736; neighbours 6 O at 1.89–2.07 Å
Nb ×2 at 0.5000 0.7388 0.7704; neighbours 6 O at 1.87–2.11 Å
O ×4 at 0.2366 0.8009 0.5070; neighbours 2 Nb at 1.89–2.11 Å, 1 Th at 2.48 Å
O ×4 at 0.2359 0.7406 0.9820; neighbours 2 Nb at 1.87–2.07 Å, 1 Th at 2.66 Å
O ×1 at 0.0000 0.0000 0.1755; neighbours 2 Nb at 2.05 Å, 2 Th at 2.25–3.29 Å
O ×1 at 0.5000 0.0000 0.7932; neighbours 2 Nb at 2.02 Å, 2 Th at 2.75 Å
O ×1 at 0.0000 0.5000 0.2989; neighbours 2 Nb at 1.89 Å
O ×1 at 0.5000 0.5000 0.6764; neighbours 2 Nb at 1.92 Å
Volume 235.5 Å³ per formula unit, formation energy -4964 kJ/mol

---

### TiNbO4
Space group I-4m2 (No. 119), 12 atoms in the conventional cell
Cell: a = 3.898 Å, c = 9.673 Å
Ti ×2 at 0.5000 0.5000 0.5000; neighbours 6 O at 2.00–2.02 Å
Nb ×2 at 0.0000 0.5000 0.7500; neighbours 6 O at 1.99 Å
O ×4 at 0.5000 0.5000 0.2911; neighbours 2 Nb at 1.99 Å, 1 Ti at 2.02 Å
O ×4 at 0.5000 0.0000 0.4558; neighbours 1 Nb at 1.99 Å, 2 Ti at 2.00 Å
Volume 73.5 Å³ per formula unit, formation energy -1709 kJ/mol